Relaxed crystal structures (computed, ±0.03 eV/atom)

TiMo6Se8
Space group R-3 (No. 148), 45 atoms in the conventional cell
Cell: a = 9.318 Å, c = 11.386 Å
Ti ×3 at 0.6667 0.3333 0.3333
Mo ×18 at 0.1758 0.1532 0.5989
Se ×18 at 0.2912 0.9444 0.5841
Se ×6 at 0.0000 0.0000 0.7735
Volume 285.4 Å³ per formula unit, formation energy -0.623 eV/atom

Sb2S3O12
Space group P-1 (No. 2), 34 atoms in the conventional cell
Cell: a = 7.758 Å, b = 8.050 Å, c = 9.250 Å, α = 70.04 °, β = 70.34 °, γ = 64.12 °
Sb ×2 at 0.3546 0.8554 0.4368
Sb ×2 at 0.8548 0.3790 0.9318
S ×2 at 0.7679 0.5022 0.3557
S ×2 at 0.5286 0.7403 0.8379
S ×2 at 0.1221 0.9613 0.2007
O ×2 at 0.0081 0.0364 0.3394
O ×2 at 0.8941 0.9067 0.9490
O ×2 at 0.7088 0.3877 0.5185
O ×2 at 0.6455 0.7076 0.3658
O ×2 at 0.9709 0.4809 0.3274
O ×2 at 0.6294 0.7560 0.9340
O ×2 at 0.3353 0.8760 0.2162
O ×2 at 0.7227 0.4533 0.2412
O ×2 at 0.6196 0.5354 0.8215
O ×2 at 0.5364 0.8667 0.6808
O ×2 at 0.9313 0.2019 0.7887
O ×2 at 0.6850 0.2230 0.0877
Volume 238.2 Å³ per formula unit, formation energy -1.451 eV/atom

K3NaRu2O8
Space group P-3m1 (No. 164), 14 atoms in the conventional cell
Cell: a = 5.891 Å, c = 7.617 Å
K ×2 at 0.6667 0.3333 0.3552
K ×1 at 0.0000 0.0000 0.0000
Na ×1 at 0.0000 0.0000 0.5000
Ru ×2 at 0.6667 0.3333 0.7924
O ×6 at 0.1738 0.3476 0.3020
O ×2 at 0.6667 0.3333 0.0213
Volume 229.0 Å³ per formula unit, formation energy -1.355 eV/atom

* * *

Relaxed crystal structure (±0.7 kcal/mol per atom)

### NaMgInS3O12
Space group R3c (No. 161), 108 atoms in the conventional cell
Cell: a = 8.633 Å, c = 22.103 Å
Na ×6; neighbours 6 O at 2.40–2.48 Å
Mg ×6; neighbours 6 O at 2.04–2.09 Å
In ×6; neighbours 6 O at 2.08–2.13 Å
S ×18; neighbours 4 O at 1.45–1.48 Å
O ×18; neighbours 1 S at 1.45 Å, 1 Mg at 2.04 Å
O ×18; neighbours 1 S at 1.47 Å, 1 In at 2.08 Å
O ×18; neighbours 1 S at 1.46 Å, 1 Mg at 2.09 Å, 1 Na at 2.40 Å
O ×18; neighbours 1 S at 1.48 Å, 1 In at 2.13 Å, 1 Na at 2.48 Å
Volume 237.8 Å³ per formula unit, formation energy -819 kcal/mol